Crystal structures (calculated, machine-learned potential, ±5 kJ/mol per atom)

### MnPO4
Space group P2_1/c (No. 14), 72 atoms in the conventional cell
Cell: a = 8.192 Å, b = 7.009 Å, c = 16.315 Å, β = 119.36 °
Mn ×4 at 0.8263 0.0558 0.5760
Mn ×4 at 0.1636 0.9507 0.9127
Mn ×4 at 0.4959 0.4840 0.2459
P ×4 at 0.8643 0.2469 0.9120
P ×4 at 0.1768 0.2329 0.2719
P ×4 at 0.4648 0.2590 0.5723
O ×4 at 0.1004 0.7570 0.9835
O ×4 at 0.9542 0.4257 0.8998
O ×4 at 0.6357 0.2644 0.5524
O ×4 at 0.3100 0.2389 0.2335
O ×4 at 0.7810 0.9404 0.6646
O ×4 at 0.9495 0.0680 0.8935
O ×4 at 0.7932 0.5839 0.6698
O ×4 at 0.4571 0.7087 0.3242
O ×4 at 0.6292 0.9324 0.4577
O ×4 at 0.3426 0.7567 0.1531
O ×4 at 0.6738 0.5785 0.4814
O ×4 at 0.0280 0.7718 0.8107
Volume 68.0 Å³ per formula unit, formation energy -1313 kJ/mol

---

### SrCuLaSbO6
Space group Pc (No. 7), 20 atoms in the conventional cell
Cell: a = 5.475 Å, b = 5.494 Å, c = 9.978 Å, β = 122.72 °
Sr ×2 at 0.7626 0.2776 0.2510
La ×2 at 0.2313 0.2157 0.7475
Cu ×2 at 0.0014 0.2521 0.0006
Sb ×2 at 0.4993 0.2512 0.4997
O ×2 at 0.6455 0.7398 0.2271
O ×2 at 0.3382 0.7655 0.7717
O ×2 at 0.1819 0.0291 0.4610
O ×2 at 0.8291 0.4622 0.5424
O ×2 at 0.2468 0.5382 0.4561
O ×2 at 0.7637 0.9724 0.5428
Volume 126.3 Å³ per formula unit, formation energy -2364 kJ/mol

---

### Nd3Hf
Space group Pm-3m (No. 221), 4 atoms in the conventional cell
Cell: a = 4.900 Å
Nd ×3 at 0.5000 0.0000 0.0000
Hf ×1 at 0.5000 0.5000 0.5000
Volume 117.6 Å³ per formula unit, formation energy 63 kJ/mol

---

### Li2CuP4O12
Space group P2_1/c (No. 14), 38 atoms in the conventional cell
Cell: a = 7.741 Å, b = 8.798 Å, c = 8.211 Å, β = 121.65 °
Li ×4 at 0.2417 0.3351 0.1487
Cu ×2 at 0.5000 0.0000 0.0000
P ×4 at 0.9275 0.4170 0.1874
P ×4 at 0.3081 0.7679 0.1608
O ×4 at 0.8678 0.2694 0.0499
O ×4 at 0.8536 0.8927 0.1711
O ×4 at 0.8555 0.5576 0.0743
O ×4 at 0.7926 0.3947 0.2811
O ×4 at 0.4796 0.8439 0.1576
O ×4 at 0.6309 0.1322 0.2168
Volume 238.0 Å³ per formula unit, formation energy -4218 kJ/mol

---

### UMoO5
Space group Pcca (No. 54), 28 atoms in the conventional cell
Cell: a = 7.335 Å, b = 4.129 Å, c = 12.696 Å
U ×4 at 0.7500 0.0000 0.0251
Mo ×4 at 0.5000 0.1098 0.2500
O ×8 at 0.9574 0.0110 0.9003
O ×4 at 0.5000 0.4811 0.7500
O ×4 at 0.7500 0.5000 0.0286
O ×4 at 0.2500 0.0000 0.7875
Volume 96.1 Å³ per formula unit, formation energy -1861 kJ/mol

---

### Cr2GeC
Space group P6_3/mmc (No. 194), 8 atoms in the conventional cell
Cell: a = 2.943 Å, c = 11.994 Å
Cr ×4 at 0.6667 0.3333 0.5869
Ge ×2 at 0.6667 0.3333 0.2500
C ×2 at 0.0000 0.0000 0.5000
Volume 45.0 Å³ per formula unit, formation energy -37 kJ/mol

---

### Na2FeO4
Space group Cmcm (No. 63), 28 atoms in the conventional cell
Cell: a = 5.763 Å, b = 9.171 Å, c = 7.119 Å
Na ×4 at 0.0000 0.0000 0.5000
Na ×4 at 0.0000 0.6836 0.7500
Fe ×4 at 0.0000 0.6464 0.2500
O ×8 at 0.0000 0.7507 0.4371
O ×8 at 0.7340 0.0402 0.2500
Volume 94.1 Å³ per formula unit, formation energy -932 kJ/mol

---

### Nb5V3S20
Space group Cm (No. 8), 56 atoms in the conventional cell
Cell: a = 17.484 Å, b = 6.641 Å, c = 10.066 Å, β = 117.21 °
Nb ×4 at 0.0818 0.2485 0.1361
Nb ×2 at 0.1666 0.0000 0.8617
Nb ×2 at 0.1669 0.5000 0.8606
Nb ×2 at 0.2994 0.5000 0.4082
V ×2 at 0.3024 0.0000 0.4058
V ×4 at 0.4523 0.2401 0.5987
S ×2 at 0.4614 0.5000 0.0167
S ×2 at 0.4618 0.0000 0.0190
S ×4 at 0.2869 0.2502 0.9803
S ×4 at 0.3745 0.7545 0.3384
S ×2 at 0.3774 0.0000 0.6629
S ×2 at 0.3814 0.5000 0.6688
S ×2 at 0.0172 0.0000 0.2452
S ×2 at 0.0198 0.5000 0.2476
S ×4 at 0.2304 0.2492 0.7516
S ×4 at 0.0610 0.2504 0.8638
S ×2 at 0.1888 0.0000 0.1359
S ×2 at 0.1864 0.5000 0.1306
S ×4 at 0.1981 0.2424 0.4103
S ×2 at 0.0491 0.0000 0.5908
S ×2 at 0.0506 0.5000 0.5879
Volume 519.7 Å³ per formula unit, formation energy -2610 kJ/mol